Mixtures of solids and their lowest-energy products at 0 K (calculated)

4 CeS2 + 3 SiS2 -> 2 S + Ce4Si3S12
Formation energies (kcal/mol): CeS2 -146.5; SiS2 -54.4; S 0.0; Ce4Si3S12 -751.8.
ΔE = 2×(0.0) + 1×(-751.8) − 4×(-146.5) − 3×(-54.4) ≈ -3 ± 17 kcal/mol

3 OsBr4 + 4 Al -> 3 Os + 4 AlBr3
Formation energies (kcal/mol): OsBr4 -14.3; Al 0.0; Os 0.0; AlBr3 -118.9.
ΔE = 3×(0.0) + 4×(-118.9) − 3×(-14.3) − 4×(0.0) ≈ -433 ± 9 kcal/mol

2 CrI3 + 3 Zn -> 2 Cr + 3 ZnI2
Formation energies (kcal/mol): CrI3 -54.2; Zn 0.0; Cr 0.0; ZnI2 -51.9.
ΔE = 2×(0.0) + 3×(-51.9) − 2×(-54.2) − 3×(0.0) ≈ -47 ± 5 kcal/mol


Er2S3 + Mg = 2 ErS + MgS   −0.54 ± 0.2 eV
Na2O + Tc: no products of lower energy found
Dy2S3 + Lu2S3: no products of lower energy found
CaSe + Pt: no products of lower energy found


SmBr3 + EuBr2: no products of lower energy found

MoCl6 + 3 Cd -> Mo + 3 CdCl2
Formation energies (kcal/mol): MoCl6 -124.9; Cd 0.0; Mo 0.0; CdCl2 -94.2.
ΔE = 1×(0.0) + 3×(-94.2) − 1×(-124.9) − 3×(0.0) ≈ -158 ± 5 kcal/mol

ZrS2 + PdS: no products of lower energy found

AuBr3 + RuBr3: no products of lower energy found

PtI4 + NbI5: no products of lower energy found

AlI3 + FeI2: no products of lower energy found


Pm2O3 + Be: no products of lower energy found

MnF2 + Ni: no products of lower energy found

TcBr4 + 4 Cs → Tc + 4 CsBr
Formation energies (eV): TcBr4 −2.166; Cs 0.000; Tc 0.000; CsBr −4.146.
ΔE = 1×(0.000) + 4×(−4.146) − 1×(−2.166) − 4×(0.000) ≈ −14.42 ± 0.18 eV

WCl6 + HgCl2: no products of lower energy found

MgCl2 + 2 K → Mg + 2 KCl
Formation energies (eV): MgCl2 −6.67; K 0.00; Mg 0.00; KCl −4.53.
ΔE = 1×(0.00) + 2×(−4.53) − 1×(−6.67) − 2×(0.00) = −2.39 ± 0.1 eV

SrS + CeS2: no products of lower energy found

15 PbS2 + 12 Np → 5 Pb + 4 Np3S5 + 10 PbS
Formation energies (eV): PbS2 −0.921; Np 0.000; Pb 0.000; Np3S5 −15.957; PbS −0.990.
ΔE = 5×(0.000) + 4×(−15.957) + 10×(−0.990) − 15×(−0.921) − 12×(0.000) ≈ −59.91 ± 3 eV

BeO + CoO: no products of lower energy found

IrF4 + Xe: no products of lower energy found

OsS2 + Co2S3: no products of lower energy found